Relaxed crystal structure (calculated, ±0.03 eV/atom)

### Rb2Li3GaO4
Space group Ibam (No. 72), 40 atoms in the conventional cell
Cell: a = 4.867 Å, b = 9.661 Å, c = 11.326 Å
Rb ×8 at 0.7308 0.6301 0.5000
Li ×8 at 0.0000 0.2394 0.2500
Li ×4 at 0.0000 0.0000 0.2500
Ga ×4 at 0.5000 0.0000 0.2500
O ×16 at 0.2654 0.1188 0.3309
Volume 133.1 Å³ per formula unit, formation energy -2.035 eV/atom